PuI2 polymorphs (calculated, machine-learned potential, ±7 meV/atom)

a) Pnnm, 120.3 Å³ per formula unit, relative energy 0 meV/atom; a = 7.344 Å, b = 7.899 Å, c = 4.146 Å
   Pu (0.000, 0.500, 0.000): 6 I at 3.15–3.17 Å
   I (0.225, 0.842, 0.000): 3 Pu at 3.15–3.17 Å
b) P4_2/mnm, 126.9 Å³ per formula unit, relative energy 16 meV/atom; a = 7.788 Å, c = 4.186 Å
   Pu (0.500, 0.500, 0.000): 6 I at 3.14–3.16 Å
   I (0.787, 0.787, 0.000): 3 Pu at 3.14–3.16 Å